Crystal structures (calculated, machine-learned potential, ±1.2 kcal/mol per atom)

### WH3C5PO5
Space group P2_1/c (No. 14), 60 atoms in the conventional cell
Cell: a = 10.690 Å, b = 6.649 Å, c = 12.383 Å, β = 97.56 °
P ×4 at 0.7051 0.0996 0.6730
H ×4 at 0.3226 0.6962 0.3470
H ×4 at 0.6011 0.4848 0.1082
H ×4 at 0.2041 0.5737 0.8975
W ×4 at 0.2441 0.4885 0.6333
C ×4 at 0.0795 0.1387 0.1691
C ×4 at 0.6665 0.7214 0.8308
C ×4 at 0.4071 0.8847 0.0972
C ×4 at 0.7953 0.6016 0.5214
C ×4 at 0.8495 0.2450 0.4001
O ×4 at 0.9875 0.2102 0.1877
O ×4 at 0.4980 0.6860 0.5742
O ×4 at 0.3820 0.0687 0.6871
O ×4 at 0.0983 0.9039 0.5811
O ×4 at 0.8161 0.8449 0.1106
Volume 218.1 Å³ per formula unit, formation energy -203 kcal/mol

---

### Pb6H14C8O13
Space group P-1 (No. 2), 82 atoms in the conventional cell
Cell: a = 7.149 Å, b = 11.455 Å, c = 13.705 Å, α = 65.53 °, β = 76.94 °, γ = 89.76 °
H ×2 at 0.6714 0.4429 0.3540
H ×2 at 0.8948 0.4508 0.3447
H ×2 at 0.0641 0.3881 0.4794
H ×2 at 0.2865 0.3194 0.4918
H ×2 at 0.2625 0.4755 0.4852
H ×2 at 0.5926 0.6560 0.3632
H ×2 at 0.5688 0.8186 0.3400
H ×2 at 0.3613 0.7132 0.3710
H ×2 at 0.8440 0.2057 0.5233
H ×2 at 0.0637 0.1431 0.4870
H ×2 at 0.8362 0.0577 0.5145
H ×2 at 0.4084 0.7733 0.6284
H ×2 at 0.4161 0.9104 0.6565
H ×2 at 0.6334 0.8433 0.6252
Pb ×2 at 0.3388 0.5851 0.0804
Pb ×2 at 0.0404 0.7660 0.2169
Pb ×2 at 0.8455 0.5881 0.0732
Pb ×2 at 0.1481 0.9145 0.9181
Pb ×2 at 0.9589 0.7352 0.7768
Pb ×2 at 0.6585 0.9160 0.9197
C ×2 at 0.2948 0.4646 0.3308
C ×2 at 0.2203 0.4079 0.4547
C ×2 at 0.5450 0.7761 0.2060
C ×2 at 0.5130 0.7382 0.3280
C ×2 at 0.9155 0.0480 0.6590
C ×2 at 0.9167 0.1183 0.5381
C ×2 at 0.4491 0.7348 0.7880
C ×2 at 0.4806 0.8209 0.6663
O ×2 at 0.1024 0.7126 0.0769
O ×2 at 0.1074 0.9600 0.0793
O ×2 at 0.8969 0.5425 0.9176
O ×2 at 0.8915 0.7902 0.9163
O ×2 at 0.7698 0.4139 0.3953
O ×2 at 0.1694 0.4948 0.2722
O ×2 at 0.4713 0.4822 0.2882
O ×2 at 0.7173 0.8005 0.1474
O ×2 at 0.4027 0.7855 0.1635
O ×2 at 0.5912 0.7027 0.8307
O ×2 at 0.2764 0.6986 0.8458
O ×2 at 0.7474 0.0136 0.7254
O ×2 at 0.0705 0.0277 0.6880
Volume 495.0 Å³ per formula unit, formation energy -797 kcal/mol

---

### Pb6H14C8O13
Space group P-1 (No. 2), 82 atoms in the conventional cell
Cell: a = 7.170 Å, b = 11.490 Å, c = 13.289 Å, α = 111.66 °, β = 100.81 °, γ = 91.22 °
H ×2 at 0.2804 0.5418 0.3423
H ×2 at 0.0589 0.5354 0.3380
H ×2 at 0.7828 0.4940 0.4850
H ×2 at 0.8533 0.6377 0.4772
H ×2 at 0.6175 0.6073 0.4937
H ×2 at 0.5376 0.1260 0.3246
H ×2 at 0.5628 0.2915 0.3745
H ×2 at 0.3336 0.2091 0.3470
H ×2 at 0.9261 0.8605 0.4937
H ×2 at 0.1574 0.9290 0.5031
H ×2 at 0.1355 0.7992 0.5407
H ×2 at 0.6138 0.2435 0.6263
H ×2 at 0.5940 0.1076 0.6571
H ×2 at 0.3848 0.1786 0.6259
Pb ×2 at 0.6543 0.4061 0.0802
Pb ×2 at 0.9387 0.2200 0.2154
Pb ×2 at 0.1487 0.4103 0.0732
Pb ×2 at 0.8560 0.0897 0.9176
Pb ×2 at 0.0513 0.2790 0.7747
Pb ×2 at 0.3408 0.0960 0.9173
C ×2 at 0.6660 0.5084 0.3308
C ×2 at 0.7335 0.5667 0.4547
C ×2 at 0.4383 0.2007 0.2024
C ×2 at 0.4676 0.2078 0.3198
C ×2 at 0.0758 0.9726 0.6595
C ×2 at 0.0719 0.8849 0.5415
C ×2 at 0.5638 0.2784 0.7874
C ×2 at 0.5351 0.1969 0.6659
O ×2 at 0.8902 0.2825 0.0778
O ×2 at 0.8889 0.0329 0.0809
O ×2 at 0.1081 0.4642 0.9158
O ×2 at 0.1095 0.2179 0.9177
O ×2 at 0.1777 0.5897 0.3698
O ×2 at 0.7968 0.4820 0.2734
O ×2 at 0.4932 0.4855 0.2878
O ×2 at 0.2719 0.1939 0.1470
O ×2 at 0.5841 0.1964 0.1601
O ×2 at 0.4221 0.3153 0.8302
O ×2 at 0.7336 0.3060 0.8445
O ×2 at 0.2423 0.0138 0.7208
O ×2 at 0.9232 0.9995 0.6909
Volume 497.2 Å³ per formula unit, formation energy -797 kcal/mol

---

### PbH4C2O6
Space group Pna2_1 (No. 33), 52 atoms in the conventional cell
Cell: a = 8.895 Å, b = 8.037 Å, c = 7.771 Å
H ×4 at 0.3301 0.5650 0.3695
H ×4 at 0.1361 0.7644 0.1068
H ×4 at 0.3287 0.5497 0.1700
H ×4 at 0.9474 0.1284 0.7437
Pb ×4 at 0.3969 0.9602 0.2678
C ×4 at 0.8529 0.7570 0.6651
C ×4 at 0.3576 0.7380 0.8648
O ×4 at 0.9292 0.6455 0.5936
O ×4 at 0.3640 0.2931 0.7277
O ×4 at 0.7737 0.8635 0.5906
O ×4 at 0.1164 0.0164 0.7723
O ×4 at 0.7247 0.3665 0.4393
O ×4 at 0.4422 0.8395 0.9391
Volume 138.9 Å³ per formula unit, formation energy -360 kcal/mol

* * *

PbZrH8C6O16
Space group P2_1/c (No. 14), 128 atoms in the conventional cell
Cell: a = 10.070 Å, b = 14.140 Å, c = 9.567 Å, β = 106.01 °
Zr ×4 at 0.3820 0.1147 0.6863
H ×4 at 0.6308 0.0863 0.3241
H ×4 at 0.5048 0.0534 0.3828
H ×4 at 0.9997 0.3767 0.0705
H ×4 at 0.8879 0.3544 0.1517
H ×4 at 0.3657 0.3168 0.6656
H ×4 at 0.4530 0.2888 0.5550
H ×4 at 0.7303 0.1738 0.2319
H ×4 at 0.7990 0.1680 0.4028
Pb ×4 at 0.9859 0.1405 0.0691
C ×4 at 0.8081 0.9318 0.1245
C ×4 at 0.8232 0.8245 0.1521
C ×4 at 0.6953 0.1279 0.7987
C ×4 at 0.6439 0.1513 0.9319
C ×4 at 0.2715 0.0958 0.3552
C ×4 at 0.1459 0.0783 0.4132
O ×4 at 0.8846 0.9708 0.0593
O ×4 at 0.7160 0.9698 0.1718
O ×4 at 0.2517 0.2070 0.7714
O ×4 at 0.0981 0.2233 0.8976
O ×4 at 0.5997 0.1145 0.6827
O ×4 at 0.8211 0.1243 0.8120
O ×4 at 0.5126 0.1502 0.9069
O ×4 at 0.7279 0.1697 0.0487
O ×4 at 0.3845 0.1074 0.4558
O ×4 at 0.2590 0.0985 0.2238
O ×4 at 0.0317 0.0621 0.3311
O ×4 at 0.1753 0.0842 0.5523
O ×4 at 0.5673 0.0308 0.3278
O ×4 at 0.9260 0.3331 0.0739
O ×4 at 0.4055 0.2643 0.6236
O ×4 at 0.7120 0.1741 0.3264
Volume 327.4 Å³ per formula unit, formation energy -1059 kcal/mol

---

PrH6C3O9
Space group P-1 (No. 2), 38 atoms in the conventional cell
Cell: a = 6.029 Å, b = 7.558 Å, c = 8.859 Å, α = 98.23 °, β = 99.16 °, γ = 97.13 °
Pr ×2 at 0.4911 0.1886 0.2056
H ×2 at 0.1425 0.7512 0.4933
H ×2 at 0.2922 0.8146 0.2843
H ×2 at 0.4611 0.1353 0.6218
H ×2 at 0.0806 0.4073 0.7048
H ×2 at 0.9576 0.1507 0.3693
H ×2 at 0.1159 0.5377 0.2126
C ×2 at 0.4191 0.4339 0.5323
C ×2 at 0.3797 0.5162 0.0132
C ×2 at 0.9459 0.0260 0.0715
O ×2 at 0.2830 0.4125 0.0898
O ×2 at 0.0807 0.6244 0.2948
O ×2 at 0.6992 0.3577 0.0431
O ×2 at 0.3699 0.2749 0.4599
O ×2 at 0.0783 0.0950 0.1940
O ×2 at 0.2678 0.0057 0.9471
O ×2 at 0.3522 0.4952 0.6528
O ×2 at 0.8186 0.1658 0.4089
O ×2 at 0.5644 0.1066 0.7074
Volume 195.0 Å³ per formula unit, formation energy -692 kcal/mol